Mixtures of solids and their lowest-energy products at 0 K (computed)

H2O + Tc2O7: no products of lower energy found

Ta3N5 + EuN: no products of lower energy found

3 SnO2 + 9 Rb ⟶ RbSn + 2 Rb4SnO3
Formation energies (kcal/mol): SnO2 -138.3; Rb 0.0; RbSn -15.7; Rb4SnO3 -274.5.
ΔE = 1×(-15.7) + 2×(-274.5) − 3×(-138.3) − 9×(0.0) ≈ -150 ± 8 kcal/mol

ThF4 + TaF5: no products of lower energy found

Np2S5 + SrS: no products of lower energy found

BCl3 + Os: no products of lower energy found

RbCl + U: no products of lower energy found

Ho2Te3 + 3 CuTe ⟶ HoTe3 + HoCu3Te3
Formation energies (kcal/mol): Ho2Te3 -190; CuTe -6; HoTe3 -100; HoCu3Te3 -112.
ΔE = 1×(-100) + 1×(-112) − 1×(-190) − 3×(-6) = -4 ± 8 kcal/mol

Mg3N2 + 2 Pm ⟶ 3 Mg + 2 PmN
Formation energies (kcal/mol): Mg3N2 -104.6; Pm 0.0; Mg 0.0; PmN -76.2.
ΔE = 3×(0.0) + 2×(-76.2) − 1×(-104.6) − 2×(0.0) ≈ -48 ± 14 kcal/mol

Rh2O3 + 2 Y ⟶ 2 Rh + Y2O3
Formation energies (kcal/mol): Rh2O3 -99; Y 0; Rh 0; Y2O3 -460.
ΔE = 2×(0) + 1×(-460) − 1×(-99) − 2×(0) = -361 ± 3 kcal/mol

* * *

LHO2 in P2_1/m (No. 11): L = Sc, Y and La (±5 kJ/mol per atom)

| compound | a (Å) | b (Å) | c (Å) | β (°) | volume per formula unit (Å³) | L–O distance (Å) | energy of formation (kJ/mol) |
| --- | --- | --- | --- | --- | --- | --- | --- |
| ScHO2 | 4.095 | 3.331 | 5.538 | 109.5 | 35.6 | 2.10 | -1115 |
| YHO2 | 4.288 | 3.621 | 5.938 | 108.9 | 43.6 | 2.26 | -1145 |
| LaHO2 | 4.440 | 3.924 | 6.392 | 107.4 | 53.1 | 2.40 | -1091 |

* * *

Relaxed crystal structures (±6 kJ/mol per atom)

### Rb2UH4Se2O12
Space group Pna2_1 (No. 33), 84 atoms in the conventional cell
Cell: a = 13.478 Å, b = 11.925 Å, c = 7.554 Å
Rb ×4 at 0.4779 0.1139 0.7474; neighbours 11 O at 2.87–3.62 Å
Rb ×4 at 0.0513 0.1424 0.2016; neighbours 10 O at 2.84–3.57 Å
U ×4 at 0.2466 0.9091 0.9048; neighbours 7 O at 1.78–2.44 Å
H ×4 at 0.2852 0.9738 0.5265; neighbours 1 O at 0.98 Å
H ×4 at 0.2811 0.8441 0.5250; neighbours 1 O at 0.98 Å
H ×4 at 0.1167 0.8784 0.3067; neighbours 1 O at 0.96 Å
H ×4 at 0.0090 0.8809 0.2366; neighbours 1 O at 0.97 Å
Se ×4 at 0.3309 0.1188 0.2405; neighbours 4 O at 1.61–1.66 Å
Se ×4 at 0.1929 0.1977 0.7352; neighbours 4 O at 1.62–1.66 Å
O ×4 at 0.3790 0.9001 0.9081; neighbours 1 U at 1.79 Å, 3 Rb at 3.12–3.57 Å
O ×4 at 0.1149 0.9218 0.9089; neighbours 1 U at 1.78 Å, 2 Rb at 2.84–3.54 Å
O ×4 at 0.1456 0.2522 0.9135; neighbours 1 Se at 1.63 Å, 2 Rb at 2.84–3.04 Å
O ×4 at 0.3725 0.0618 0.4215; neighbours 1 Se at 1.63 Å, 2 Rb at 2.91–3.19 Å
O ×4 at 0.2600 0.2276 0.2865; neighbours 1 Se at 1.65 Å, 1 U at 2.34 Å, 1 Rb at 3.06 Å
O ×4 at 0.2520 0.0293 0.1495; neighbours 1 Se at 1.66 Å, 1 U at 2.34 Å, 1 Rb at 3.05 Å
O ×4 at 0.2641 0.0903 0.7865; neighbours 1 Se at 1.65 Å, 1 U at 2.35 Å, 1 Rb at 2.91 Å
O ×4 at 0.2512 0.9101 0.5814; neighbours 2 H at 0.98 Å, 1 U at 2.44 Å
O ×4 at 0.2721 0.2895 0.6509; neighbours 1 Se at 1.66 Å, 1 U at 2.36 Å, 1 Rb at 3.55 Å
O ×4 at 0.4203 0.1525 0.1085; neighbours 1 Se at 1.61 Å, 3 Rb at 2.87–3.62 Å
O ×4 at 0.1061 0.1646 0.5970; neighbours 1 Se at 1.62 Å, 2 Rb at 3.09–3.35 Å
O ×4 at 0.0503 0.9022 0.3361; neighbours 2 H at 0.96 Å, 3 Rb at 3.04–3.52 Å
Volume 303.5 Å³ per formula unit, formation energy -3394 kJ/mol

### Rb2UH2Se2O10
Space group Pna2_1 (No. 33), 68 atoms in the conventional cell
Cell: a = 12.943 Å, b = 11.449 Å, c = 7.968 Å
Rb ×4 at 0.9562 0.3831 0.3275; neighbours 10 O at 2.91–3.58 Å
Rb ×4 at 0.5419 0.3717 0.7794; neighbours 9 O at 2.85–3.64 Å
U ×4 at 0.7521 0.1376 0.0503; neighbours 6 O at 1.79–2.28 Å
H ×4 at 0.8290 0.1898 0.5480
H ×4 at 0.8325 0.1261 0.5295
Se ×4 at 0.8378 0.8879 0.7879; neighbours 4 O at 1.61–1.67 Å
Se ×4 at 0.8334 0.3998 0.8259; neighbours 4 O at 1.61–1.67 Å
O ×4 at 0.5819 0.3451 0.4302; neighbours 1 Se at 1.61 Å, 2 Rb at 2.85–3.18 Å
O ×4 at 0.7575 0.9891 0.8627; neighbours 1 Se at 1.67 Å, 1 U at 2.27 Å, 1 Rb at 3.03 Å
O ×4 at 0.8802 0.4505 0.9980; neighbours 1 Se at 1.61 Å, 2 Rb at 2.91–3.16 Å
O ×4 at 0.6140 0.1367 0.0349; neighbours 1 U at 1.79 Å, 3 Rb at 3.11–3.50 Å
O ×4 at 0.7569 0.2848 0.8572; neighbours 1 Se at 1.67 Å, 1 U at 2.28 Å, 1 Rb at 3.02 Å
O ×4 at 0.9207 0.3678 0.6884; neighbours 1 Se at 1.62 Å, 3 Rb at 2.92–3.45 Å
O ×4 at 0.7484 0.4947 0.7480; neighbours 1 Se at 1.67 Å, 1 U at 2.27 Å, 1 Rb at 3.03 Å
O ×4 at 0.8925 0.9361 0.6206; neighbours 1 Se at 1.61 Å, 2 Rb at 2.94–3.19 Å
O ×4 at 0.8900 0.1411 0.0648; neighbours 1 U at 1.79 Å, 3 Rb at 3.01–3.64 Å
O ×4 at 0.7456 0.2811 0.2466; neighbours 1 Se at 1.66 Å, 1 U at 2.27 Å, 1 Rb at 3.03 Å
Volume 295.2 Å³ per formula unit, formation energy -2710 kJ/mol

### RbZn2HSe2O7
Space group P-1 (No. 2), 26 atoms in the conventional cell
Cell: a = 4.828 Å, b = 7.296 Å, c = 11.742 Å, α = 83.03 °, β = 78.48 °, γ = 71.55 °
Rb ×2 at 0.3252 0.6239 0.7084; neighbours 11 O at 2.90–3.66 Å
Zn ×2 at 0.6569 0.7022 0.9240; neighbours 4 O at 1.94–2.01 Å
Zn ×2 at 0.6590 0.9901 0.6417; neighbours 4 O at 1.94–2.01 Å
H ×2 at 0.4361 0.9732 0.1537; neighbours 1 O at 0.97 Å
Se ×2 at 0.9542 0.2531 0.9035; neighbours 3 O at 1.69 Å
Se ×2 at 0.9461 0.7366 0.4237; neighbours 3 O at 1.69 Å
O ×2 at 0.2327 0.7017 0.9602; neighbours 1 Se at 1.69 Å, 1 Zn at 2.01 Å, 1 Rb at 3.00 Å
O ×2 at 0.8519 0.4742 0.8328; neighbours 1 Se at 1.69 Å, 1 Zn at 1.96 Å, 2 Rb at 2.90–3.02 Å
O ×2 at 0.6995 0.7640 0.0760; neighbours 1 Se at 1.70 Å, 1 Zn at 1.96 Å, 1 Rb at 3.58 Å
O ×2 at 0.7619 0.9633 0.3789; neighbours 1 Se at 1.69 Å, 1 Zn at 2.01 Å, 1 Rb at 2.99 Å
O ×2 at 0.7027 0.2494 0.6014; neighbours 1 Se at 1.70 Å, 1 Zn at 1.96 Å, 2 Rb at 3.02–3.66 Å
O ×2 at 0.8537 0.7420 0.5705; neighbours 1 Se at 1.69 Å, 1 Zn at 1.96 Å, 2 Rb at 2.90–3.05 Å
O ×2 at 0.6674 0.9100 0.8050; neighbours 1 H at 0.97 Å, 2 Zn at 1.94 Å, 2 Rb at 3.27–3.45 Å
Volume 191.8 Å³ per formula unit, formation energy -1829 kJ/mol

### RbSrHSiO4
Space group P2_1 (No. 4), 16 atoms in the conventional cell
Cell: a = 5.748 Å, b = 7.787 Å, c = 5.795 Å, β = 118.89 °
Rb ×2 at 0.6401 0.2308 0.2826; neighbours 10 O at 2.72–3.31 Å
Sr ×2 at 0.9886 0.4857 0.9932; neighbours 6 O at 2.45–2.66 Å
Si ×2 at 0.3120 0.2459 0.6267; neighbours 4 O at 1.62–1.71 Å
H ×2 at 0.4922 0.0076 0.5450; neighbours 1 O at 1.00 Å
O ×2 at 0.1451 0.2375 0.7848; neighbours 1 Si at 1.62 Å, 2 Sr at 2.65 Å, 2 Rb at 2.91–2.96 Å
O ×2 at 0.1259 0.2398 0.3094; neighbours 1 Si at 1.62 Å, 2 Sr at 2.50 Å, 2 Rb at 2.72–3.03 Å
O ×2 at 0.5246 0.4019 0.7162; neighbours 1 Si at 1.62 Å, 1 Sr at 2.45 Å, 3 Rb at 2.73–3.30 Å
O ×2 at 0.5097 0.0677 0.7045; neighbours 1 H at 1.00 Å, 1 Si at 1.71 Å, 1 Sr at 2.63 Å, 3 Rb at 2.77–3.31 Å
Volume 113.6 Å³ per formula unit, formation energy -2074 kJ/mol

### ReH3O5
Space group P1 (No. 1), 18 atoms in the conventional cell
Cell: a = 5.096 Å, b = 6.418 Å, c = 7.210 Å, α = 66.70 °, β = 70.60 °, γ = 88.40 °
Re ×1 at 0.9007 0.1477 0.7256; neighbours 4 O at 1.73 Å
Re ×1 at 0.1240 0.8595 0.2938; neighbours 4 O at 1.72–1.74 Å
H ×1 at 0.2044 0.7058 0.8032; neighbours 1 O at 1.00 Å
H ×1 at 0.5284 0.6630 0.6789; neighbours 1 O at 1.01 Å
H ×1 at 0.2721 0.4752 0.7590; neighbours 1 O at 1.00 Å
H ×1 at 0.6908 0.3157 0.3053; neighbours 1 O at 1.00 Å
H ×1 at 0.6385 0.3102 0.0955; neighbours 1 O at 0.99 Å
H ×1 at 0.5138 0.5122 0.1778; neighbours 1 O at 1.01 Å
O ×1 at 0.3415 0.5919 0.7966; neighbours 3 H at 1.00 Å
O ×1 at 0.6664 0.4088 0.1656; neighbours 3 H at 0.99–1.01 Å
O ×1 at 0.7979 0.1868 0.5097; neighbours 1 Re at 1.73 Å
O ×1 at 0.2034 0.3292 0.6374; neighbours 1 Re at 1.73 Å
O ×1 at 0.3057 0.6898 0.1687; neighbours 1 Re at 1.74 Å
O ×1 at 0.0270 0.0849 0.1119; neighbours 1 Re at 1.72 Å
O ×1 at 0.3327 0.9603 0.3925; neighbours 1 Re at 1.72 Å
O ×1 at 0.8274 0.6951 0.5076; neighbours 1 Re at 1.74 Å
O ×1 at 0.6319 0.2072 0.9119; neighbours 1 Re at 1.73 Å
O ×1 at 0.9589 0.8652 0.8360; neighbours 1 Re at 1.73 Å
Volume 101.4 Å³ per formula unit, formation energy -1130 kJ/mol

### ReH3O5
Space group P1 (No. 1), 18 atoms in the conventional cell
Cell: a = 5.218 Å, b = 6.986 Å, c = 7.081 Å, α = 116.80 °, β = 96.24 °, γ = 108.59 °
Re ×1 at 0.1093 0.6957 0.8416; neighbours 4 O at 1.72–1.74 Å
Re ×1 at 0.8576 0.2396 0.1613; neighbours 4 O at 1.70–1.86 Å
H ×1 at 0.5210 0.6968 0.3450; neighbours 1 O at 0.97 Å
H ×1 at 0.5425 0.2906 0.6777; neighbours 1 O at 1.01 Å
H ×1 at 0.3019 0.1291 0.4326; neighbours 1 O at 0.98 Å
H ×1 at 0.4974 0.0174 0.5099; neighbours 1 O at 1.02 Å
H ×1 at 0.8272 0.9565 0.2906; neighbours 1 O at 1.00 Å
H ×1 at 0.7850 0.8633 0.5563; neighbours 1 O at 0.98 Å
O ×1 at 0.6643 0.8578 0.4361; neighbours 2 H at 0.97 Å
O ×1 at 0.3988 0.1279 0.5584; neighbours 3 H at 0.98–1.02 Å
O ×1 at 0.2275 0.5195 0.6446; neighbours 1 Re at 1.72 Å
O ×1 at 0.8039 0.5176 0.8600; neighbours 1 Re at 1.74 Å
O ×1 at 0.6564 0.0938 0.8933; neighbours 1 Re at 1.70 Å
O ×1 at 0.9604 0.0480 0.2396; neighbours 1 H at 1.00 Å, 1 Re at 1.86 Å
O ×1 at 0.6853 0.3815 0.3269; neighbours 1 Re at 1.71 Å
O ×1 at 0.1663 0.4432 0.1857; neighbours 1 Re at 1.70 Å
O ×1 at 0.3705 0.8653 0.0952; neighbours 1 Re at 1.73 Å
O ×1 at 0.0296 0.8759 0.7632; neighbours 1 Re at 1.73 Å
Volume 104.2 Å³ per formula unit, formation energy -1120 kJ/mol

* * *

Mixtures of solids and their lowest-energy products at 0 K

5 H2O + 2 Ta ⟶ 5 H2 + Ta2O5
Formation energies (eV): H2O -3.3487; Ta 0.0000; H2 0.0000; Ta2O5 -21.4787.
ΔE = 5×(0.0000) + 1×(-21.4787) − 5×(-3.3487) − 2×(0.0000) ≈ -4.74 ± 0.9 eV

ZrS2 + PdS: no products of lower energy found

PuF4 + YbF3: no products of lower energy found

ScN + AlN: no products of lower energy found

BeO + Al2O3 ⟶ BeAl2O4
Formation energies (eV): BeO -6.33; Al2O3 -17.46; BeAl2O4 -23.91.
ΔE = 1×(-23.91) − 1×(-6.33) − 1×(-17.46) = -0.12 ± 0.12 eV

RuO2 + Tc ⟶ Ru + TcO2
Formation energies (eV): RuO2 -3.22; Tc 0.00; Ru 0.00; TcO2 -4.65.
ΔE = 1×(0.00) + 1×(-4.65) − 1×(-3.22) − 1×(0.00) = -1.43 ± 0.08 eV

2 SiTe2 + Al2Te3 ⟶ Te + 2 AlSiTe3
Formation energies (eV): SiTe2 0.08; Al2Te3 -2.83; Te 0.00; AlSiTe3 -1.76.
ΔE = 1×(0.00) + 2×(-1.76) − 2×(0.08) − 1×(-2.83) = -0.85 ± 0.4 eV

Tb2Se3 + Sm2Se3: no products of lower energy found

3 AgI + Dy ⟶ 3 Ag + DyI3
Formation energies (eV): AgI -0.646; Dy 0.000; Ag 0.000; DyI3 -6.050.
ΔE = 3×(0.000) + 1×(-6.050) − 3×(-0.646) − 1×(0.000) ≈ -4.11 ± 0.14 eV

P2S5 + BeS: no products of lower energy found

* * *

Median bond lengths in relaxed crystals

H(I)–O: neighbours 1; average length, median 0.97 Å; average length, middle 80% 0.96–1.01 Å; crystals 618; example Na2BeH8Si4O14.

* * *

Mixtures of solids and their lowest-energy products at 0 K

H2O + MnO = MnH2O2   -0.17 ± 0.16 eV
ZnO + Pd: no products of lower energy found
2 PbF2 + XeF2 = Xe + 2 PbF3   -1.34 ± 0.18 eV
EuCl2 + SiCl4: no products of lower energy found
K2Se + Al: no products of lower energy found
NaI + Cs = Na + CsI   -0.60 ± 0.06 eV

* * *

H2O + HfO2: no products of lower energy found
2 RbF + Sr -> 2 Rb + SrF2   -1.21 ± 0.1 eV
2 Ag2S + Os -> 4 Ag + OsS2   -0.82 ± 0.2 eV
3 SnSe + 2 Tb -> 3 Sn + Tb2Se3   -7.85 ± 0.3 eV

* * *

H2O + Tc: no products of lower energy found
TlCl3 + Gd → Tl + GdCl3   -703 ± 10 kJ/mol
15 Cs2Te + 5 NiTe → 2 Ni + 6 Cs5Te3 + Ni3Te2   -116 ± 150 kJ/mol
3 IrS2 + 4 Gd → 3 Ir + 2 Gd2S3   -1912 ± 40 kJ/mol
FeBr2 + Bi: no products of lower energy found
P3N5 + AlN: no products of lower energy found
FeS + H2S → H2 + FeS2   -23 ± 30 kJ/mol
Er2Se3 + Ga2Se3: no products of lower energy found